Relaxed crystal structures (calculated, from a machine-learned potential, ±0.03 eV/atom)

### LiLu2W2Cl2O8
Space group P1 (No. 1), 15 atoms in the conventional cell
Cell: a = 5.839 Å, b = 6.646 Å, c = 6.751 Å, α = 69.92 °, β = 68.27 °, γ = 74.11 °
Li ×1 at 0.1801 0.5743 0.7318; neighbours 3 O at 2.02–2.35 Å, 2 Cl at 2.44–2.50 Å
Lu ×1 at 0.7363 0.1480 0.7823; neighbours 5 O at 2.13–2.29 Å, 2 Cl at 2.72–2.84 Å
Lu ×1 at 0.2553 0.8580 0.1999; neighbours 5 O at 2.18–2.30 Å, 2 Cl at 2.67–2.85 Å
W ×1 at 0.6280 0.7590 0.6246; neighbours 5 O at 1.81–2.26 Å
W ×1 at 0.4006 0.2311 0.3524; neighbours 5 O at 1.76–2.33 Å
Cl ×1 at 0.9730 0.7603 0.0238; neighbours 1 Li at 2.44 Å, 2 Lu at 2.67–2.84 Å
Cl ×1 at 0.9861 0.2515 0.9937; neighbours 1 Li at 2.50 Å, 2 Lu at 2.72–2.85 Å
O ×1 at 0.5585 0.4794 0.7079; neighbours 1 W at 1.86 Å, 1 Li at 2.09 Å, 1 Lu at 2.13 Å
O ×1 at 0.4164 0.5097 0.2618; neighbours 1 W at 1.76 Å, 1 Lu at 2.20 Å
O ×1 at 0.6359 0.1194 0.4973; neighbours 2 W at 1.83–2.26 Å, 1 Lu at 2.29 Å
O ×1 at 0.3860 0.8609 0.4767; neighbours 2 W at 1.87–2.33 Å, 1 Lu at 2.27 Å, 1 Li at 2.35 Å
O ×1 at 0.0866 0.2285 0.5188; neighbours 1 W at 1.76 Å, 1 Lu at 2.21 Å
O ×1 at 0.9667 0.7208 0.5277; neighbours 1 W at 1.81 Å, 1 Li at 2.02 Å, 1 Lu at 2.29 Å
O ×1 at 0.5272 0.8691 0.8731; neighbours 1 W at 1.89 Å, 2 Lu at 2.18–2.28 Å
O ×1 at 0.4506 0.1484 0.1081; neighbours 1 W at 1.81 Å, 2 Lu at 2.21–2.30 Å
Volume 225.3 Å³ per formula unit, formation energy -2.647 eV/atom

### Li2VO2F2
Space group Cc (No. 9), 56 atoms in the conventional cell
Cell: a = 10.156 Å, b = 5.769 Å, c = 10.174 Å, β = 112.31 °
Li ×4 at 0.4367 0.7335 0.0621; neighbours 2 F at 1.90 Å, 2 O at 1.93–1.96 Å
Li ×4 at 0.5609 0.7304 0.4395; neighbours 2 F at 1.88 Å, 2 O at 1.95–1.98 Å
Li ×4 at 0.2460 0.9890 0.2489; neighbours 4 F at 1.95–2.01 Å, 2 O at 2.06–2.08 Å
Li ×4 at 0.7578 0.0059 0.7464; neighbours 4 F at 1.97–2.03 Å, 2 O at 2.03–2.20 Å
V ×4 at 0.5060 0.2089 0.2572; neighbours 4 O at 1.70–2.07 Å, 2 F at 1.96 Å, 2 V at 2.83–2.86 Å
V ×4 at 0.2566 0.7704 0.5070; neighbours 4 O at 1.79–2.14 Å, 2 F at 1.98 Å, 2 V at 2.83–2.86 Å
O ×4 at 0.6200 0.0155 0.3690; neighbours 2 V at 1.70–2.14 Å, 2 Li at 1.98–2.20 Å
O ×4 at 0.6274 0.5460 0.8737; neighbours 2 V at 1.83–1.95 Å, 2 Li at 1.95–2.06 Å
O ×4 at 0.3694 0.4471 0.1202; neighbours 2 V at 1.79–2.07 Å, 2 Li at 1.96–2.03 Å
O ×4 at 0.3699 0.9930 0.6265; neighbours 2 V at 1.84–1.91 Å, 2 Li at 1.93–2.08 Å
F ×4 at 0.3619 0.7469 0.3779; neighbours 3 Li at 1.88–1.99 Å, 1 V at 1.99 Å
F ×4 at 0.1197 0.7319 0.1382; neighbours 3 Li at 1.89–2.00 Å, 1 V at 1.97 Å
F ×4 at 0.3783 0.2414 0.3603; neighbours 3 Li at 1.91–2.01 Å, 1 V at 1.96 Å
F ×4 at 0.1385 0.2352 0.1230; neighbours 3 Li at 1.90–2.03 Å, 1 V at 1.98 Å
Volume 68.9 Å³ per formula unit, formation energy -2.802 eV/atom